Lowest-energy products of mixtures of solids, 0 K (computed)

Cs2Se + Zn: no products of lower energy found
2 LuBr3 + 3 Ca ⟶ 2 Lu + 3 CaBr2   -114 ± 5 kcal/mol
LaI3 + Hf: no products of lower energy found
Sm2O3 + Co: no products of lower energy found

* * *

Solid-state reactions, energies at 0 K

3 Cs2Se + 2 YCl3 = 6 CsCl + Y2Se3
Formation energies (kJ/mol): Cs2Se −374; YCl3 −1018; CsCl −444; Y2Se3 −1060.
ΔE = 6×(−444) + 1×(−1060) − 3×(−374) − 2×(−1018) = −566 ± 50 kJ/mol

Ga2O3 + 2 GdBr3 = 2 GaBr3 + Gd2O3
Formation energies (kJ/mol): Ga2O3 −1098.8; GdBr3 −810.7; GaBr3 −373.4; Gd2O3 −1839.1.
ΔE = 2×(−373.4) + 1×(−1839.1) − 1×(−1098.8) − 2×(−810.7) ≈ 134 ± 20 kJ/mol

Li2Te + CdO = Li2O + CdTe
Formation energies (kJ/mol): Li2Te −348; CdO −257; Li2O −601; CdTe −103.
ΔE = 1×(−601) + 1×(−103) − 1×(−348) − 1×(−257) = −99 ± 14 kJ/mol

SrTe + CdBr2 = SrBr2 + CdTe
Formation energies (kJ/mol): SrTe −390.1; CdBr2 −305.3; SrBr2 −710.1; CdTe −102.5.
ΔE = 1×(−710.1) + 1×(−102.5) − 1×(−390.1) − 1×(−305.3) ≈ −117 ± 14 kJ/mol

2 Li3N + Al2S3 = 3 Li2S + 2 AlN
Formation energies (kJ/mol): Li3N −168; Al2S3 −638; Li2S −447; AlN −315.
ΔE = 3×(−447) + 2×(−315) − 2×(−168) − 1×(−638) = −997 ± 40 kJ/mol

4 AlI3 + 3 HfCl4 = 4 AlCl3 + 3 HfI4
Formation energies (kJ/mol): AlI3 −303; HfCl4 −1003; AlCl3 −711; HfI4 −496.
ΔE = 4×(−711) + 3×(−496) − 4×(−303) − 3×(−1003) = −111 ± 20 kJ/mol

2 Li3N + 3 MgBr2 = 6 LiBr + Mg3N2
Formation energies (kJ/mol): Li3N −167.8; MgBr2 −512.0; LiBr −344.7; Mg3N2 −437.5.
ΔE = 6×(−344.7) + 1×(−437.5) − 2×(−167.8) − 3×(−512.0) ≈ −634 ± 60 kJ/mol

Nd2S3 + 2 LuBr3 = 2 NdBr3 + Lu2S3
Formation energies (kJ/mol): Nd2S3 −1168.2; LuBr3 −768.2; NdBr3 −841.7; Lu2S3 −1127.9.
ΔE = 2×(−841.7) + 1×(−1127.9) − 1×(−1168.2) − 2×(−768.2) ≈ −107 ± 30 kJ/mol

* * *

Bond lengths by coordination number

bond      neighbours  average length, median (Å)  average length, middle 80% (Å)  crystals  example
Cs(I)–Se  4           3.51                        3.50–3.60                       5         Cs2Se
Cs(I)–Se  5           3.70                        3.53–3.84                       6         Cs2Se
Cs(I)–Se  8           3.68                        3.28–3.85                       6         CsZnYSe3

* * *

Solid-state reactions, energies at 0 K

Cs2Se + ZnF2 ⟶ 2 CsF + ZnSe   -34 ± 4 kcal/mol
Na3N + LuBr3 ⟶ 3 NaBr + LuN   -182 ± 6 kcal/mol
3 MgTe + 2 AlN ⟶ Mg3N2 + Al2Te3   129 ± 8 kcal/mol
2 GdBr3 + Lu2Se3 ⟶ Gd2Se3 + 2 LuBr3   15 ± 9 kcal/mol
Na2Te + CdBr2 ⟶ 2 NaBr + CdTe   -44 ± 4 kcal/mol
2 KF + SrSe ⟶ K2Se + SrF2   -2 ± 4 kcal/mol
6 AgBr + Sc2Te3 ⟶ 3 Ag2Te + 2 ScBr3   -64 ± 12 kcal/mol
ScN + NdCl3 ⟶ ScCl3 + NdN   46 ± 5 kcal/mol
2 ScN + Y2Se3 ⟶ Sc2Se3 + 2 YN   45 ± 7 kcal/mol
3 LiBr + K3N ⟶ Li3N + 3 KBr   -115 ± 8 kcal/mol